## Crystal structures (computed, ±0.05 eV/atom)

### Ir3Ga5
Space group P-4n2 (No. 118), 32 atoms in the conventional cell
Cell: a = 5.792 Å, c = 14.957 Å
Ga ×8 at 0.3314 0.6840 0.1533
Ga ×8 at 0.7365 0.1539 0.9422
Ga ×4 at 0.8147 0.6853 0.2500
Ir ×4 at 0.5000 0.5000 0.3239
Ir ×4 at 0.5000 0.0000 0.4380
Ir ×2 at 0.0000 0.0000 0.5000
Ir ×2 at 0.5000 0.0000 0.2500
Volume 125.5 Å³ per formula unit, formation energy -0.313 eV/atom

### Rb5Fe3S6O30
Space group P2_1/c (No. 14), 176 atoms in the conventional cell
Cell: a = 12.774 Å, b = 15.605 Å, c = 18.348 Å, β = 132.55 °
Rb ×4 at 0.7572 0.7344 0.0460
Rb ×4 at 0.7546 0.9018 0.8502
Rb ×4 at 0.7491 0.6003 0.8381
Rb ×4 at 0.2059 0.5642 0.9084
Rb ×4 at 0.2547 0.9515 0.9249
Fe ×4 at 0.2348 0.7479 0.2739
Fe ×4 at 0.2564 0.8597 0.1275
Fe ×4 at 0.2708 0.6439 0.1285
S ×4 at 0.4468 0.8947 0.3544
S ×4 at 0.0416 0.9124 0.1430
S ×4 at 0.4746 0.7670 0.1387
S ×4 at 0.0343 0.7449 0.9464
S ×4 at 0.4527 0.5993 0.3451
S ×4 at 0.0464 0.5953 0.1464
O ×4 at 0.4137 0.8021 0.3576
O ×4 at 0.3479 0.9212 0.2465
O ×4 at 0.4175 0.9508 0.4007
O ×4 at 0.5924 0.8943 0.3989
O ×4 at 0.1326 0.8527 0.2314
O ×4 at 0.0809 0.9007 0.0823
O ×4 at 0.0732 0.9984 0.1817
O ×4 at 0.8938 0.8897 0.0804
O ×4 at 0.4412 0.8240 0.1876
O ×4 at 0.3747 0.6909 0.0978
O ×4 at 0.4473 0.8089 0.0578
O ×4 at 0.6199 0.7399 0.2178
O ×4 at 0.1519 0.8123 0.9995
O ×4 at 0.1076 0.6586 0.9935
O ×4 at 0.9741 0.7411 0.8464
O ×4 at 0.9352 0.7600 0.9580
O ×4 at 0.4441 0.6313 0.2633
O ×4 at 0.3352 0.6444 0.3323
O ×4 at 0.4232 0.5092 0.3376
O ×4 at 0.5904 0.6241 0.4366
O ×4 at 0.1632 0.5801 0.1462
O ×4 at 0.0608 0.6855 0.1825
O ×4 at 0.0675 0.5326 0.2131
O ×4 at 0.9084 0.5900 0.0477
O ×4 at 0.2396 0.7503 0.1686
O ×4 at 0.2226 0.7485 0.3583
O ×4 at 0.2717 0.9469 0.0835
O ×4 at 0.2982 0.5506 0.1006
O ×4 at 0.7507 0.6575 0.6799
O ×4 at 0.7188 0.6092 0.1680
Volume 673.6 Å³ per formula unit, formation energy -1.374 eV/atom

### Ba2SrMnO6
Space group Fm-3m (No. 225), 40 atoms in the conventional cell
Cell: a = 8.389 Å
Ba ×8 at 0.2500 0.2500 0.2500
Sr ×4 at 0.5000 0.0000 0.0000
Mn ×4 at 0.0000 0.5000 0.5000
O ×24 at 0.2198 0.0000 0.0000
Volume 147.6 Å³ per formula unit, formation energy -2.340 eV/atom
Same arrangement of atoms: Ba2YSbO6, K2CoHgF6, Rb2KAuCl6, Eu2BiNbO6

### Li4Ni2C4SO16
Space group Fddd (No. 70), 216 atoms in the conventional cell, origin choice 2
Cell: a = 12.503 Å, b = 12.885 Å, c = 13.455 Å
Li ×16 at 0.6689 0.3750 0.8750
Li ×16 at 0.8750 0.5775 0.8750
Ni ×16 at 0.0000 0.7500 0.7500
C ×32 at 0.7216 0.5271 0.0422
S ×8 at 0.1250 0.1250 0.6250
O ×32 at 0.6469 0.5193 0.9760
O ×32 at 0.6953 0.1929 0.0655
O ×32 at 0.7246 0.4635 0.1152
O ×32 at 0.0419 0.8468 0.9702
Volume 270.9 Å³ per formula unit, formation energy -1.603 eV/atom

### Rb2NaNdCl6
Space group Fm-3m (No. 225), 40 atoms in the conventional cell
Cell: a = 10.698 Å
Rb ×8 at 0.2500 0.2500 0.7500
Na ×4 at 0.0000 0.0000 0.5000
Nd ×4 at 0.5000 0.5000 0.0000
Cl ×24 at 0.7506 0.0000 0.5000
Volume 306.1 Å³ per formula unit, formation energy -2.402 eV/atom
Same arrangement of atoms: K2CuYF6, Ca2GaBiO6, Rb2KTbCl6, GaSn2NbO6

### MgMn3Cr2VP6O24
Space group P1 (No. 1), 37 atoms in the conventional cell
Cell: a = 8.444 Å, b = 8.471 Å, c = 8.495 Å, α = 60.21 °, β = 60.45 °, γ = 89.96 °
Mg ×1 at 0.2500 0.7533 0.4949
Mn ×1 at 0.8799 0.6242 0.7506
Mn ×1 at 0.6200 0.8775 0.2522
Mn ×1 at 0.0512 0.3510 0.3026
V ×1 at 0.4432 0.1445 0.7093
Cr ×1 at 0.0215 0.0091 0.9833
Cr ×1 at 0.4782 0.4932 0.0141
P ×1 at 0.7485 0.9525 0.7960
P ×1 at 0.7487 0.5406 0.4994
P ×1 at 0.7539 0.2506 0.2101
P ×1 at 0.2580 0.7540 0.7941
P ×1 at 0.2483 0.4476 0.4993
P ×1 at 0.2433 0.0539 0.1994
O ×1 at 0.9175 0.4636 0.4446
O ×1 at 0.9250 0.3666 0.1674
O ×1 at 0.9149 0.0763 0.5599
O ×1 at 0.8198 0.9515 0.9349
O ×1 at 0.5759 0.0237 0.8366
O ×1 at 0.6727 0.7398 0.8792
O ×1 at 0.8223 0.7493 0.2943
O ×1 at 0.6790 0.5444 0.7049
O ×1 at 0.4262 0.8095 0.5705
O ×1 at 0.6785 0.3817 0.0731
O ×1 at 0.2336 0.9145 0.8366
O ×1 at 0.4212 0.6167 0.3784
O ×1 at 0.5793 0.4086 0.5586
O ×1 at 0.8289 0.1184 0.1297
O ×1 at 0.2868 0.6014 0.9671
O ×1 at 0.5908 0.1388 0.4491
O ×1 at 0.2661 0.4272 0.3191
O ×1 at 0.2286 0.2468 0.6771
O ×1 at 0.2597 0.2550 0.1607
O ×1 at 0.4194 0.0094 0.1934
O ×1 at 0.2258 0.0765 0.0165
O ×1 at 0.0745 0.8816 0.4161
O ×1 at 0.0825 0.6984 0.8012
O ×1 at 0.0765 0.4981 0.6185
Volume 434.0 Å³ per formula unit, formation energy -2.401 eV/atom

* * *

## Crystal structure (±0.7 kcal/mol per atom)

Ag8GeS6
Space group Pna2_1 (No. 33), 60 atoms in the conventional cell
Cell: a = 15.047 Å, b = 7.417 Å, c = 10.495 Å
Ag ×4 at 0.7788 0.9961 0.0818
Ag ×4 at 0.7410 0.8650 0.4075
Ag ×4 at 0.4845 0.5145 0.1086
Ag ×4 at 0.2275 0.8755 0.1851
Ag ×4 at 0.0885 0.5931 0.2014
Ag ×4 at 0.0666 0.5688 0.5145
Ag ×4 at 0.4414 0.7271 0.3392
Ag ×4 at 0.3682 0.7466 0.8753
Ge ×4 at 0.1241 0.7267 0.8502
S ×4 at 0.3798 0.7737 0.1116
S ×4 at 0.1139 0.8275 0.3678
S ×4 at 0.2409 0.7274 0.7241
S ×4 at 0.1284 0.9676 0.9759
S ×4 at 0.5036 0.7736 0.7297
S ×4 at 0.3773 0.9885 0.4770
Volume 292.8 Å³ per formula unit, formation energy -79 kcal/mol